Crystal structures (calculated, machine-learned potential, ±1.5 kcal/mol per atom)

SmTlTe2
Space group R-3m (No. 166), 12 atoms in the conventional cell
Cell: a = 4.455 Å, c = 24.064 Å
Sm ×3 at 0.0000 0.0000 0.0000
Tl ×3 at 0.3333 0.6667 0.1667
Te ×6 at 0.6667 0.3333 0.0733
Volume 137.9 Å³ per formula unit, formation energy -109 kcal/mol

Sm2UTe5
Space group Pmm2 (No. 25), 16 atoms in the conventional cell
Cell: a = 4.341 Å, b = 4.345 Å, c = 26.426 Å
Sm ×1 at 0.0000 0.0000 0.0942
Sm ×1 at 0.0000 0.0000 0.4212
Sm ×1 at 0.0000 0.0000 0.7518
Sm ×1 at 0.5000 0.5000 0.2482
U ×1 at 0.5000 0.5000 0.5776
U ×1 at 0.5000 0.5000 0.9084
Te ×1 at 0.0000 0.0000 0.2150
Te ×1 at 0.0000 0.0000 0.5442
Te ×1 at 0.0000 0.0000 0.8743
Te ×1 at 0.5000 0.5000 0.1253
Te ×1 at 0.5000 0.5000 0.4555
Te ×1 at 0.5000 0.5000 0.7859
Te ×1 at 0.5000 0.0000 0.9992
Te ×1 at 0.5000 0.0000 0.3351
Te ×1 at 0.5000 0.0000 0.6649
Te ×1 at 0.0000 0.5000 0.9993
Volume 249.2 Å³ per formula unit, formation energy -260 kcal/mol

SmUTe6
Space group Amm2 (No. 38), 16 atoms in the conventional cell
Cell: a = 4.339 Å, b = 4.338 Å, c = 25.174 Å
Sm ×2 at 0.5000 0.0000 0.1678
U ×2 at 0.0000 0.5000 0.3333
Te ×2 at 0.5000 0.5000 0.0702
Te ×2 at 0.0000 0.0000 0.4283
Te ×2 at 0.5000 0.0000 0.2964
Te ×2 at 0.0000 0.5000 0.2056
Te ×2 at 0.5000 0.5000 0.4285
Te ×2 at 0.0000 0.0000 0.0699
Volume 236.9 Å³ per formula unit, formation energy -184 kcal/mol

Sm3Th
Space group I4/mmm (No. 139), 8 atoms in the conventional cell
Cell: a = 5.030 Å, c = 10.049 Å
Sm ×4 at 0.0000 0.5000 0.2500
Sm ×2 at 0.0000 0.0000 0.5000
Th ×2 at 0.5000 0.5000 0.5000
Volume 127.1 Å³ per formula unit, formation energy 2 kcal/mol